# Crystal structures (computed, ±0.05 eV/atom)

K6Sn25
Space group P4_332 (No. 212), 124 atoms in the conventional cell
Cell: a = 16.123 Å
K ×12 at 0.6250 0.1826 0.0674; neighbours 10 Sn at 3.62–4.00 Å
K ×4 at 0.1250 0.8750 0.3750; neighbours 6 Sn at 3.64 Å
K ×8 at 0.1930 0.6930 0.8070; neighbours 19 Sn at 3.67–4.23 Å
Sn ×8 at 0.2207 0.2793 0.7207; neighbours 3 Sn at 2.87 Å, 3 K at 3.80 Å
Sn ×24 at 0.2942 0.5448 0.2444; neighbours 4 Sn at 2.82–2.87 Å, 4 K at 3.86–4.00 Å
Sn ×24 at 0.7602 0.9299 0.3782; neighbours 4 Sn at 2.82–2.87 Å, 3 K at 3.74–4.00 Å
Sn ×24 at 0.3455 0.9052 0.8322; neighbours 3 Sn at 2.85–2.87 Å, 3 K at 3.62–4.23 Å
Sn ×12 at 0.8750 0.1754 0.9254; neighbours 4 Sn at 2.85–2.87 Å, 2 K at 3.91 Å
Sn ×8 at 0.1756 0.1756 0.1756; neighbours 4 Sn at 2.82–2.86 Å, 1 K at 3.67 Å
Volume 1047.8 Å³ per formula unit, formation energy -0.154 eV/atom

---

TeS4O14
Space group P2_1/c (No. 14), 76 atoms in the conventional cell
Cell: a = 10.647 Å, b = 8.092 Å, c = 14.292 Å, β = 124.64 °
Te ×4 at 0.2493 0.4592 0.2557; neighbours 4 O at 1.95–2.09 Å
S ×4 at 0.4423 0.2606 0.5001; neighbours 4 O at 1.41–1.64 Å
S ×4 at 0.5011 0.1756 0.3370; neighbours 4 O at 1.40–1.60 Å
S ×4 at 0.0909 0.2482 0.0141; neighbours 4 O at 1.41–1.67 Å
S ×4 at 0.9676 0.2253 0.1465; neighbours 4 O at 1.41–1.57 Å
O ×4 at 0.1383 0.4057 0.0825; neighbours 1 S at 1.51 Å, 1 Te at 2.09 Å
O ×4 at 0.3541 0.4073 0.4251; neighbours 1 S at 1.52 Å, 1 Te at 2.05 Å
O ×4 at 0.5609 0.2285 0.4637; neighbours 2 S at 1.60–1.64 Å
O ×4 at 0.1346 0.2647 0.2492; neighbours 1 S at 1.57 Å, 1 Te at 1.96 Å
O ×4 at 0.4186 0.3393 0.2710; neighbours 1 S at 1.57 Å, 1 Te at 1.95 Å
O ×4 at 0.3524 0.1184 0.4748; neighbours 1 S at 1.41 Å
O ×4 at 0.9805 0.2818 0.8975; neighbours 1 S at 1.42 Å
O ×4 at 0.5413 0.3147 0.6145; neighbours 1 S at 1.42 Å
O ×4 at 0.3947 0.0463 0.2987; neighbours 1 S at 1.40 Å
O ×4 at 0.2139 0.1405 0.0482; neighbours 1 S at 1.41 Å
O ×4 at 0.6357 0.1641 0.3400; neighbours 1 S at 1.41 Å
O ×4 at 0.9190 0.0878 0.1796; neighbours 1 S at 1.42 Å
O ×4 at 0.9944 0.1510 0.0574; neighbours 2 S at 1.57–1.67 Å
O ×4 at 0.8822 0.3724 0.1059; neighbours 1 S at 1.41 Å
Volume 253.3 Å³ per formula unit, formation energy -1.254 eV/atom

---

NdFe10Si2
Space group Immm (No. 71), 26 atoms in the conventional cell
Cell: a = 4.744 Å, b = 8.380 Å, c = 8.461 Å
Nd ×2 at 0.0000 0.5000 0.5000; neighbours 16 Fe at 2.99–3.20 Å, 4 Si at 3.10 Å, 2 Nd at 4.74 Å
Fe ×4 at 0.0000 0.5000 0.8611; neighbours 11 Fe at 2.35–2.91 Å, 2 Si at 2.59 Å, 1 Nd at 3.06 Å
Fe ×4 at 0.5000 0.3567 0.0000; neighbours 11 Fe at 2.40–2.91 Å, 2 Si at 2.53 Å, 1 Nd at 2.99 Å
Fe ×4 at 0.0000 0.7837 0.0000; neighbours 8 Fe at 2.44–2.65 Å, 2 Si at 2.70 Å, 2 Nd at 2.99 Å
Fe ×8 at 0.2500 0.2500 0.7500; neighbours 8 Fe at 2.37–2.58 Å, 2 Si at 2.41 Å, 2 Nd at 3.20 Å
Si ×4 at 0.5000 0.5000 0.2632; neighbours 10 Fe at 2.41–2.70 Å, 2 Nd at 3.10 Å
Volume 168.2 Å³ per formula unit, formation energy -0.167 eV/atom

---

TiCl4
Space group P2_1/c (No. 14), 20 atoms in the conventional cell
Cell: a = 9.521 Å, b = 6.378 Å, c = 9.530 Å, β = 102.04 °
Ti ×4 at 0.7490 0.4216 0.8679; neighbours 4 Cl at 2.17 Å
Cl ×4 at 0.5663 0.4234 0.6891; neighbours 1 Ti at 2.17 Å
Cl ×4 at 0.8108 0.3988 0.4262; neighbours 1 Ti at 2.17 Å
Cl ×4 at 0.9260 0.9162 0.3044; neighbours 1 Ti at 2.17 Å
Cl ×4 at 0.6911 0.9187 0.5483; neighbours 1 Ti at 2.17 Å
Volume 141.5 Å³ per formula unit, formation energy -1.716 eV/atom

---

Cr3C
Space group Pnma (No. 62), 16 atoms in the conventional cell
Cell: a = 5.249 Å, b = 6.604 Å, c = 4.562 Å
Cr ×8 at 0.1757 0.5586 0.3415; neighbours 3 C at 2.06–2.29 Å, 11 Cr at 2.46–2.75 Å
Cr ×4 at 0.0288 0.7500 0.8457; neighbours 2 C at 2.04–2.06 Å, 12 Cr at 2.46–2.77 Å
C ×4 at 0.3722 0.7500 0.0640; neighbours 8 Cr at 2.04–2.29 Å
Volume 39.5 Å³ per formula unit, formation energy -0.058 eV/atom

---

Pr2Mo4O15
Space group P-1 (No. 2), 42 atoms in the conventional cell
Cell: a = 7.302 Å, b = 7.484 Å, c = 11.814 Å, α = 88.64 °, β = 82.25 °, γ = 85.37 °
Pr ×2 at 0.2287 0.3998 0.2228; neighbours 8 O at 2.34–2.97 Å
Pr ×2 at 0.3242 0.9025 0.7767; neighbours 8 O at 2.38–2.69 Å
Mo ×2 at 0.5700 0.7546 0.4749; neighbours 4 O at 1.73–1.82 Å
Mo ×2 at 0.0941 0.6707 0.5333; neighbours 6 O at 1.68–2.38 Å
Mo ×2 at 0.7731 0.0810 0.8719; neighbours 4 O at 1.75–1.81 Å
Mo ×2 at 0.7181 0.5798 0.1272; neighbours 4 O at 1.75–1.81 Å
O ×2 at 0.7114 0.6098 0.9808; neighbours 1 Mo at 1.75 Å, 1 Pr at 2.39 Å
O ×2 at 0.3656 0.0431 0.5920; neighbours 1 Mo at 1.76 Å, 1 Pr at 2.39 Å
O ×2 at 0.9930 0.9985 0.1478; neighbours 1 Mo at 1.75 Å, 1 Pr at 2.43 Å
O ×2 at 0.0367 0.1674 0.5260; neighbours 1 Mo at 1.68 Å
O ×2 at 0.3348 0.7191 0.4497; neighbours 2 Mo at 1.82–1.95 Å
O ×2 at 0.9426 0.5009 0.1494; neighbours 1 Mo at 1.75 Å, 1 Pr at 2.43 Å
O ×2 at 0.6969 0.1072 0.0176; neighbours 1 Mo at 1.75 Å, 1 Pr at 2.41 Å
O ×2 at 0.3503 0.0875 0.1866; neighbours 1 Mo at 1.81 Å, 2 Pr at 2.46–2.48 Å
O ×2 at 0.4137 0.2576 0.3776; neighbours 1 Mo at 1.76 Å, 2 Pr at 2.58–2.69 Å
O ×2 at 0.1142 0.7558 0.6690; neighbours 1 Mo at 1.77 Å, 2 Pr at 2.46–2.97 Å
O ×2 at 0.7427 0.2898 0.8031; neighbours 1 Mo at 1.76 Å, 1 Pr at 2.36 Å
O ×2 at 0.2923 0.4249 0.5884; neighbours 2 Mo at 1.73–2.38 Å
O ×2 at 0.5660 0.4093 0.1811; neighbours 1 Mo at 1.81 Å, 2 Pr at 2.45–2.47 Å
O ×2 at 0.6520 0.7879 0.1921; neighbours 1 Mo at 1.76 Å, 1 Pr at 2.38 Å
O ×2 at 0.9113 0.5145 0.5950; neighbours 2 Mo at 1.91–2.08 Å, 1 Pr at 2.34 Å
Volume 318.8 Å³ per formula unit, formation energy -2.487 eV/atom

* * *

# Crystal structure (±0.03 eV per atom)

Cd5V3O12
Space group P1 (No. 1), 40 atoms in the conventional cell
Cell: a = 6.983 Å, b = 9.237 Å, c = 9.263 Å, α = 96.32 °, β = 106.00 °, γ = 106.39 °
V ×1; neighbours 4 O at 1.69–1.74 Å
V ×1; neighbours 4 O at 1.69–1.75 Å
V ×1; neighbours 4 O at 1.67–1.77 Å
V ×1; neighbours 4 O at 1.68–1.88 Å
V ×1; neighbours 4 O at 1.72–1.87 Å
V ×1; neighbours 4 O at 1.66–1.79 Å
Cd ×1; neighbours 6 O at 2.27–2.58 Å
Cd ×1; neighbours 6 O at 2.25–2.51 Å
Cd ×1; neighbours 5 O at 2.29–2.38 Å
Cd ×1; neighbours 5 O at 2.26–2.46 Å
Cd ×1; neighbours 6 O at 2.24–2.38 Å
Cd ×1; neighbours 6 O at 2.24–2.38 Å
Cd ×1; neighbours 6 O at 2.18–2.42 Å
Cd ×1; neighbours 6 O at 2.16–2.39 Å
Cd ×1; neighbours 6 O at 2.17–2.32 Å
Cd ×1; neighbours 6 O at 2.20–2.47 Å
O ×1; neighbours 1 V at 1.71 Å, 2 Cd at 2.22–2.27 Å
O ×1; neighbours 1 V at 1.69 Å, 2 Cd at 2.22–2.31 Å
O ×1; neighbours 1 V at 1.69 Å, 2 Cd at 2.25–2.30 Å
O ×1; neighbours 1 V at 1.70 Å, 2 Cd at 2.23–2.27 Å
O ×1; neighbours 1 V at 1.74 Å, 2 Cd at 2.18–2.35 Å
O ×1; neighbours 1 V at 1.73 Å, 2 Cd at 2.16–2.31 Å
O ×1; neighbours 1 V at 1.73 Å, 2 Cd at 2.17–2.26 Å
O ×1; neighbours 1 V at 1.75 Å, 2 Cd at 2.20–2.26 Å
O ×1; neighbours 1 V at 1.71 Å, 2 Cd at 2.34–2.41 Å
O ×1; neighbours 1 V at 1.81 Å, 3 Cd at 2.29–2.46 Å
O ×1; neighbours 1 V at 1.87 Å, 3 Cd at 2.28–2.31 Å
O ×1; neighbours 1 V at 1.72 Å, 2 Cd at 2.34–2.38 Å
O ×1; neighbours 1 V at 1.67 Å, 2 Cd at 2.27–2.42 Å
O ×1; neighbours 1 V at 1.68 Å, 2 Cd at 2.28–2.39 Å
O ×1; neighbours 1 V at 1.72 Å, 2 Cd at 2.22–2.32 Å
O ×1; neighbours 1 V at 1.66 Å, 2 Cd at 2.27–2.47 Å
O ×1; neighbours 1 V at 1.77 Å, 3 Cd at 2.30–2.41 Å
O ×1; neighbours 1 V at 1.88 Å, 3 Cd at 2.25–2.28 Å
O ×1; neighbours 1 V at 1.83 Å, 3 Cd at 2.28–2.31 Å
O ×1; neighbours 1 V at 1.79 Å, 3 Cd at 2.30–2.38 Å
O ×1; neighbours 1 V at 1.84 Å, 3 Cd at 2.21–2.31 Å
O ×1; neighbours 1 V at 1.74 Å, 3 Cd at 2.25–2.51 Å
O ×1; neighbours 1 V at 1.72 Å, 3 Cd at 2.24–2.58 Å
O ×1; neighbours 1 V at 1.79 Å, 3 Cd at 2.21–2.44 Å
Volume 269.7 Å³ per formula unit, formation energy −37.67 eV per formula unit